# Lowest-energy products of mixtures of solids, 0 K (calculated, machine-learned potential)

NaBr + Gd: no products of lower energy found

As2Se3 + 3 GeSe ⟶ 2 As + 3 GeSe2
Formation energies (eV): As2Se3 -0.705; GeSe -0.485; As 0.000; GeSe2 -0.971.
ΔE = 2×(0.000) + 3×(-0.971) − 1×(-0.705) − 3×(-0.485) ≈ -0.75 ± 0.4 eV

KCl + Eu: no products of lower energy found

Y2S3 + Lu ⟶ LuS + 2 YS
Formation energies (eV): Y2S3 -12.18; Lu 0.00; LuS -4.19; YS -4.57.
ΔE = 1×(-4.19) + 2×(-4.57) − 1×(-12.18) − 1×(0.00) = -1.15 ± 0.2 eV

20 Fe2O3 + 24 V ⟶ 19 Fe + 3 Fe3O4 + 12 FeV2O4
Formation energies (eV): Fe2O3 -8.605; V 0.000; Fe 0.000; Fe3O4 -11.658; FeV2O4 -15.807.
ΔE = 19×(0.000) + 3×(-11.658) + 12×(-15.807) − 20×(-8.605) − 24×(0.000) ≈ -52.56 ± 0.8 eV

ThI4 + SbI3: no products of lower energy found

IrO2 + PbO: no products of lower energy found

FeF2 + NiF2: no products of lower energy found

As2S3 + 2 Cr → 2 As + Cr2S3   −355 ± 20 kJ/mol
Na2O + As2O3 → 2 NaAsO2   −250 ± 13 kJ/mol

NaBr + LaBr3: no products of lower energy found
MnSe + 2 Na ⟶ Mn + Na2Se   -44 ± 4 kcal/mol
Tb2O3 + Co: no products of lower energy found
TcO2 + Pb: no products of lower energy found
IrI3 + AgI: no products of lower energy found
2 SnI2 + 3 Pt ⟶ SnI4 + Pt3Sn   -14 ± 4 kcal/mol
Li2O + Eu: no products of lower energy found
10 ReSe2 + 11 U ⟶ 10 Re + U11Se20   -846 ± 40 kcal/mol
Sb2O3 + Cr2O3: no products of lower energy found
KBr + ScBr3: no products of lower energy found